## Relaxed crystal structure (calculated, ±0.7 kcal/mol per atom)

### Sr4CaCu4PbYFeO14
Space group C2 (No. 5), 52 atoms in the conventional cell
Cell: a = 7.641 Å, b = 7.634 Å, c = 12.306 Å, β = 108.02 °
Sr ×4 at 0.1352 0.7526 0.2878; neighbours 9 O at 2.57–2.98 Å
Sr ×4 at 0.1485 0.2527 0.2834; neighbours 9 O at 2.57–3.00 Å
Ca ×2 at 0.0000 0.2507 0.0000; neighbours 8 O at 2.43–2.48 Å
Y ×2 at 0.0000 0.7507 0.0000; neighbours 8 O at 2.38–2.42 Å
Fe ×2 at 0.0000 0.0576 0.5000; neighbours 4 O at 1.84–2.00 Å
Cu ×4 at 0.3178 0.5015 0.1366; neighbours 4 O at 1.90 Å
Cu ×4 at 0.8162 0.5002 0.1334; neighbours 5 O at 1.91–2.34 Å
Pb ×2 at 0.0000 0.4549 0.5000; neighbours 4 O at 2.00–2.16 Å
O ×4 at 0.5633 0.4963 0.1278; neighbours 2 Cu at 1.91 Å, 1 Y at 2.40 Å, 1 Ca at 2.45 Å, 2 Sr at 2.64–2.67 Å
O ×4 at 0.0635 0.5056 0.1279; neighbours 2 Cu at 1.91 Å, 1 Y at 2.40 Å, 1 Ca at 2.46 Å, 2 Sr at 2.65 Å
O ×4 at 0.8163 0.7508 0.1246; neighbours 2 Cu at 1.92 Å, 1 Y at 2.38 Å, 1 Ca at 2.43 Å, 2 Sr at 2.64 Å
O ×4 at 0.8100 0.2508 0.1308; neighbours 2 Cu at 1.90 Å, 1 Y at 2.42 Å, 1 Ca at 2.48 Å, 2 Sr at 2.67–2.69 Å
O ×4 at 0.4243 0.4753 0.3518; neighbours 1 Fe at 1.84 Å, 4 Sr at 2.62–3.00 Å
O ×4 at 0.9150 0.5156 0.3333; neighbours 1 Pb at 2.00 Å, 1 Cu at 2.34 Å, 4 Sr at 2.65–2.88 Å
O ×4 at 0.1846 0.2415 0.4983; neighbours 1 Fe at 2.00 Å, 1 Pb at 2.16 Å, 2 Sr at 2.57 Å
Volume 341.3 Å³ per formula unit, formation energy -1290 kcal/mol


## Relaxed crystal structures (±0.03 eV/atom)

### KLaYBiO6
Space group P4_2nm (No. 102), 40 atoms in the conventional cell
Cell: a = 8.450 Å, c = 8.294 Å
K ×4 at 0.0000 0.5000 0.5043; neighbours 12 O at 2.73–3.35 Å
La ×2 at 0.0000 0.0000 0.9421; neighbours 8 O at 2.43–2.74 Å
La ×2 at 0.5000 0.5000 0.9951; neighbours 8 O at 2.56–2.63 Å
Y ×4 at 0.2557 0.2557 0.7459; neighbours 6 O at 2.19–2.28 Å
Bi ×4 at 0.7528 0.7528 0.2488; neighbours 6 O at 2.06–2.11 Å
O ×4 at 0.2007 0.2007 0.0092; neighbours 1 Bi at 2.06 Å, 1 Y at 2.28 Å, 1 La at 2.46 Å, 2 K at 3.05 Å
O ×4 at 0.2005 0.7995 0.9897; neighbours 1 Bi at 2.09 Å, 1 Y at 2.19 Å, 1 La at 2.43 Å, 2 K at 3.05 Å
O ×8 at 0.2596 0.5089 0.8084; neighbours 1 Bi at 2.07 Å, 1 Y at 2.20 Å, 1 La at 2.56 Å, 2 K at 2.73–3.34 Å
O ×8 at 0.2704 0.4932 0.2083; neighbours 1 Bi at 2.11 Å, 1 Y at 2.25 Å, 2 La at 2.63–2.74 Å, 2 K at 2.84–3.35 Å
Volume 148.0 Å³ per formula unit, formation energy -2.601 eV/atom
Same arrangement of atoms: KLaCeSnO6, KLaEuSbO6, KLaCeHfO6, KLaTbBiO6

---

### BaHgO2
Space group R-3m (No. 166), 12 atoms in the conventional cell
Cell: a = 4.096 Å, c = 19.323 Å
Ba ×3 at 0.6667 0.3333 0.8333; neighbours 6 O at 2.68 Å
Hg ×3 at 0.0000 0.0000 0.0000; neighbours 2 O at 1.96 Å
O ×6 at 0.0000 0.0000 0.8988; neighbours 1 Hg at 1.96 Å, 3 Ba at 2.68 Å
Volume 93.6 Å³ per formula unit, formation energy -1.842 eV/atom